Crystal structures (calculated, machine-learned potential, ±0.05 eV/atom)

### CrBiO5
Space group Pbca (No. 61), 56 atoms in the conventional cell
Cell: a = 7.377 Å, b = 11.079 Å, c = 9.621 Å
Cr ×8 at 0.1658 0.3626 0.4161; neighbours 4 O at 1.60–1.71 Å
Bi ×8 at 0.9731 0.4009 0.8132; neighbours 9 O at 2.19–2.85 Å
O ×8 at 0.2068 0.0085 0.8227; neighbours 1 Cr at 1.71 Å, 2 Bi at 2.21–2.65 Å
O ×8 at 0.2813 0.2508 0.8567; neighbours 1 Cr at 1.62 Å, 2 Bi at 2.73–2.85 Å
O ×8 at 0.9566 0.1719 0.8941; neighbours 1 Cr at 1.60 Å, 1 Bi at 2.66 Å
O ×8 at 0.1972 0.1199 0.0905; neighbours 1 Cr at 1.70 Å, 2 Bi at 2.25–2.72 Å
O ×8 at 0.9733 0.5555 0.9543; neighbours 1 O at 1.56 Å, 2 Bi at 2.19–2.32 Å
Volume 98.3 Å³ per formula unit, formation energy -1.298 eV/atom

### Sc4Ni
Space group Fd-3m (No. 227), 40 atoms in the conventional cell, origin choice 2
Cell: a = 9.860 Å
Sc ×32 at 0.7638 0.7638 0.7638; neighbours 1 Ni at 2.37 Å, 12 Sc at 3.10–3.87 Å
Ni ×8 at 0.8750 0.8750 0.3750; neighbours 4 Sc at 2.37 Å
Volume 119.8 Å³ per formula unit, formation energy 0.312 eV/atom
Same arrangement of atoms: Lu4Fe, Pr4Ir, Y4Pt, Er4Ni

### MgBPO6
Space group P3_121 (No. 152), 54 atoms in the conventional cell
Cell: a = 7.372 Å, c = 12.695 Å
Mg ×3 at 0.0000 0.8621 0.6667; neighbours 6 O at 2.04–2.10 Å
Mg ×3 at 0.0000 0.7868 0.1667; neighbours 6 O at 2.04–2.12 Å
B ×6 at 0.4112 0.7278 0.4615; neighbours 4 O at 1.45 Å
P ×6 at 0.3189 0.2674 0.2420; neighbours 4 O at 1.51–1.55 Å
O ×6 at 0.2331 0.7100 0.1771; neighbours 1 B at 1.45 Å, 1 Mg at 2.06 Å
O ×6 at 0.5215 0.2659 0.2724; neighbours 1 B at 1.45 Å, 1 P at 1.55 Å
O ×6 at 0.0945 0.8863 0.5138; neighbours 1 P at 1.52 Å, 2 Mg at 2.04–2.12 Å
O ×6 at 0.9739 0.7887 0.3266; neighbours 1 P at 1.51 Å, 2 Mg at 2.04–2.10 Å
O ×6 at 0.7602 0.5906 0.6017; neighbours 1 B at 1.46 Å, 1 Mg at 2.07 Å
O ×6 at 0.8909 0.5056 0.4587; neighbours 1 B at 1.46 Å, 1 P at 1.55 Å
Volume 99.6 Å³ per formula unit, formation energy -2.192 eV/atom
Same arrangement of atoms: NiBPO6

### Sr3Ga2Si3O12
Space group Ia-3d (No. 230), 160 atoms in the conventional cell
Cell: a = 12.229 Å
Sr ×24 at 0.8750 0.5000 0.2500; neighbours 8 O at 2.43–2.60 Å
Ga ×16 at 0.7500 0.2500 0.2500; neighbours 6 O at 2.01 Å
Si ×24 at 0.7500 0.3750 0.5000; neighbours 4 O at 1.65 Å
O ×96 at 0.9563 0.1527 0.4576; neighbours 1 Si at 1.65 Å, 1 Ga at 2.01 Å, 2 Sr at 2.43–2.60 Å
Volume 228.6 Å³ per formula unit, formation energy -3.068 eV/atom
Same arrangement of atoms: Cd3Sc2Ge3O12, Na3Li3In2F12, Li3Ni2Ge3O12, Y3Al3Cr2O12

---

Crystal structures (±0.7 kcal/mol per atom)

### Dy2CO5
Space group Cmcm (No. 63), 32 atoms in the conventional cell
Cell: a = 3.769 Å, b = 6.805 Å, c = 15.031 Å
Dy ×8 at 0.0000 0.1654 0.9065; neighbours 8 O at 2.27–2.68 Å
C ×4 at 0.0000 0.4277 0.7500; neighbours 3 O at 1.27–1.29 Å
O ×8 at 0.5000 0.0159 0.8257; neighbours 1 C at 1.29 Å, 3 Dy at 2.46–2.68 Å
O ×8 at 0.0000 0.1638 0.4425; neighbours 4 Dy at 2.27–2.30 Å
O ×4 at 0.0000 0.2415 0.7500; neighbours 1 C at 1.27 Å, 2 Dy at 2.41 Å
Volume 96.4 Å³ per formula unit, formation energy -573 kcal/mol

### BaZrSi3O9
Space group P-6c2 (No. 188), 28 atoms in the conventional cell
Cell: a = 6.748 Å, c = 10.020 Å
Ba ×2 at 0.0000 0.0000 0.5000; neighbours 12 O at 2.76–3.54 Å
Zr ×2 at 0.6667 0.3333 0.5000; neighbours 6 O at 2.08 Å
Si ×6 at 0.3893 0.4429 0.7500; neighbours 4 O at 1.61–1.64 Å
O ×12 at 0.9137 0.5947 0.6168; neighbours 1 Si at 1.61 Å, 1 Zr at 2.08 Å, 1 Ba at 2.76 Å
O ×6 at 0.1362 0.4206 0.7500; neighbours 2 Si at 1.63 Å, 2 Ba at 3.54 Å
Volume 197.6 Å³ per formula unit, formation energy -1104 kcal/mol

### Co3OF5
Space group P-1 (No. 2), 18 atoms in the conventional cell
Cell: a = 4.630 Å, b = 5.588 Å, c = 7.767 Å, α = 87.48 °, β = 88.83 °, γ = 88.46 °
Co ×1 at 0.5000 0.5000 0.0000; neighbours 2 O at 2.01 Å, 4 F at 2.03 Å
Co ×2 at 0.4888 0.1740 0.3360; neighbours 1 O at 2.00 Å, 5 F at 2.02–2.10 Å
Co ×2 at 0.9711 0.3532 0.6778; neighbours 1 O at 1.73 Å, 5 F at 2.01–2.06 Å
Co ×1 at 0.0000 0.0000 0.0000; neighbours 6 F at 1.95–2.06 Å
O ×2 at 0.7037 0.5323 0.7694; neighbours 3 Co at 1.73–2.01 Å
F ×2 at 0.8069 0.3692 0.4366; neighbours 3 Co at 2.03 Å
F ×2 at 0.8078 0.0384 0.7627; neighbours 3 Co at 2.01–2.06 Å
F ×2 at 0.8018 0.7044 0.1060; neighbours 3 Co at 2.01–2.04 Å
F ×2 at 0.6966 0.1991 0.1024; neighbours 3 Co at 1.95–2.04 Å
F ×2 at 0.7078 0.8618 0.4270; neighbours 3 Co at 2.04–2.10 Å
Volume 100.3 Å³ per formula unit, formation energy -424 kcal/mol